# Crystal structures (calculated, from a machine-learned potential, ±5 kJ/mol per atom)

### Mn2Ge
Space group F-43m (No. 216), 12 atoms in the conventional cell
Cell: a = 5.675 Å
Mn ×4 at 0.0000 0.0000 0.0000; neighbours 4 Ge at 2.46 Å, 4 Mn at 2.46 Å
Mn ×4 at 0.7500 0.7500 0.2500; neighbours 4 Mn at 2.46 Å, 6 Ge at 2.84 Å
Ge ×4 at 0.2500 0.2500 0.7500; neighbours 10 Mn at 2.46–2.84 Å
Volume 45.7 Å³ per formula unit, formation energy 32 kJ/mol

### Mn2Ge
Space group P6_3/mmc (No. 194), 6 atoms in the conventional cell
Cell: a = 4.253 Å, c = 5.222 Å
Mn ×2 at 0.0000 0.0000 0.5000; neighbours 8 Mn at 2.61–2.78 Å, 6 Ge at 2.78 Å
Mn ×2 at 0.6667 0.3333 0.2500; neighbours 5 Ge at 2.46–2.61 Å, 12 Mn at 2.78–3.58 Å
Ge ×2 at 0.6667 0.3333 0.7500; neighbours 11 Mn at 2.46–2.78 Å
Volume 40.9 Å³ per formula unit, formation energy -33 kJ/mol
Same arrangement of atoms: Tb2In, Ho2In, Sc2Al, Co2Ge

### Mn3Ge
Space group Pm-3m (No. 221), 4 atoms in the conventional cell
Cell: a = 3.723 Å
Mn ×3 at 0.0000 0.5000 0.5000; neighbours 14 Mn at 2.63–3.72 Å, 4 Ge at 2.63 Å
Ge ×1 at 0.0000 0.0000 0.0000; neighbours 12 Mn at 2.63 Å
Volume 51.6 Å³ per formula unit, formation energy -44 kJ/mol
Same arrangement of atoms: Sm3Ga, MgNp3

---

# Crystal structures (±0.05 eV/atom)

Mn11Ge8
Space group Pnma (No. 62), 76 atoms in the conventional cell
Cell: a = 13.163 Å, b = 5.054 Å, c = 15.822 Å
Mn ×4 at 0.6352 0.2500 0.3462; neighbours 6 Ge at 2.43–2.70 Å, 8 Mn at 2.75–3.27 Å
Mn ×4 at 0.6308 0.7500 0.4579; neighbours 7 Ge at 2.52–2.75 Å, 9 Mn at 3.03–3.32 Å
Mn ×4 at 0.1891 0.7500 0.7478; neighbours 6 Ge at 2.43–2.69 Å, 8 Mn at 2.75–3.10 Å
Mn ×8 at 0.4402 0.4988 0.3783; neighbours 6 Ge at 2.51–2.59 Å, 8 Mn at 2.52–3.15 Å
Mn ×8 at 0.8646 0.9947 0.6741; neighbours 5 Ge at 2.46–2.52 Å, 8 Mn at 2.47–3.03 Å
Mn ×4 at 0.2513 0.7500 0.4702; neighbours 7 Ge at 2.64–2.76 Å, 10 Mn at 3.03–3.35 Å
Mn ×4 at 0.3760 0.7500 0.9939; neighbours 6 Ge at 2.46–2.85 Å, 9 Mn at 2.65–3.32 Å
Mn ×4 at 0.9330 0.7500 0.3040; neighbours 7 Ge at 2.50–2.77 Å, 9 Mn at 2.98–3.28 Å
Mn ×4 at 0.0461 0.7500 0.5953; neighbours 6 Ge at 2.44–2.87 Å, 9 Mn at 2.65–3.35 Å
Ge ×4 at 0.2950 0.7500 0.3049; neighbours 8 Mn at 2.49–2.69 Å
Ge ×4 at 0.5552 0.2500 0.4847; neighbours 9 Mn at 2.43–2.75 Å
Ge ×4 at 0.9952 0.2500 0.2543; neighbours 9 Mn at 2.43–2.77 Å
Ge ×4 at 0.9500 0.2500 0.5629; neighbours 10 Mn at 2.46–2.87 Å
Ge ×4 at 0.7251 0.7500 0.5974; neighbours 9 Mn at 2.46–2.76 Å
Ge ×8 at 0.7135 0.0048 0.8862; neighbours 7 Mn at 2.45–2.66 Å, 2 Ge at 2.48–2.57 Å
Ge ×4 at 0.9152 0.2500 0.8034; neighbours 8 Mn at 2.51–2.70 Å
Volume 263.1 Å³ per formula unit, formation energy -0.153 eV/atom

Mn5Ge2
Space group Ibam (No. 72), 28 atoms in the conventional cell
Cell: a = 6.299 Å, b = 11.801 Å, c = 5.257 Å
Mn ×8 at 0.5000 0.7718 0.2500; neighbours 4 Ge at 2.50–2.61 Å, 9 Mn at 2.63–3.19 Å
Mn ×8 at 0.8283 0.9063 0.5000; neighbours 4 Ge at 2.53–2.67 Å, 11 Mn at 2.69–3.44 Å
Mn ×4 at 0.0000 0.5000 0.2500; neighbours 4 Ge at 2.61 Å, 8 Mn at 2.63–2.69 Å
Ge ×8 at 0.2255 0.8767 0.5000; neighbours 10 Mn at 2.50–2.67 Å
Volume 97.7 Å³ per formula unit, formation energy -0.106 eV/atom

MnGe2
Space group I4/mcm (No. 140), 12 atoms in the conventional cell
Cell: a = 5.929 Å, c = 5.010 Å
Mn ×4 at 0.5000 0.5000 0.2500; neighbours 2 Mn at 2.50 Å, 8 Ge at 2.57 Å
Ge ×8 at 0.1552 0.6552 0.0000; neighbours 4 Mn at 2.57 Å, 1 Ge at 2.60 Å
Volume 44.0 Å³ per formula unit, formation energy -0.017 eV/atom

MnGe
Space group P2_13 (No. 198), 8 atoms in the conventional cell
Cell: a = 4.762 Å
Mn ×4 at 0.6370 0.1370 0.3630; neighbours 7 Ge at 2.42–2.66 Å, 6 Mn at 2.92 Å
Ge ×4 at 0.3433 0.8433 0.6567; neighbours 7 Mn at 2.42–2.66 Å
Volume 27.0 Å³ per formula unit, formation energy -0.131 eV/atom